# Solid-state reactions, energies at 0 K (calculated, from a machine-learned potential)

2 Sb2O5 + K2O = K2Sb4O11   −5.04 ± 0.3 eV
PbO2 + 2 PdO = Pd2PbO4   −0.20 ± 0.12 eV
3 CsBr + TlBr3 = Cs3TlBr6   0.27 ± 0.07 eV
3 YF3 + TlF = TlY3F10   −0.23 ± 0.1 eV
MnSe + CaSe = CaMnSe2   0.07 ± 0.12 eV
CsF + 2 BrF3 = CsBr2F7   −1.02 ± 0.07 eV

---

3 P2O5 + 5 Na2O -> 2 Na5P3O10
Formation energies (kcal/mol): P2O5 −363.7; Na2O −98.9; Na5P3O10 −1054.9.
ΔE = 2×(−1054.9) − 3×(−363.7) − 5×(−98.9) ≈ −524 ± 14 kcal/mol

YBr3 + BaBr2 -> BaYBr5
Formation energies (kcal/mol): YBr3 −199; BaBr2 −179; BaYBr5 −375.
ΔE = 1×(−375) − 1×(−199) − 1×(−179) = 3 ± 1.2 kcal/mol

HfF4 + NdF3 -> NdHfF7
Formation energies (kcal/mol): HfF4 −464; NdF3 −406; NdHfF7 −864.
ΔE = 1×(−864) − 1×(−464) − 1×(−406) = 6 ± 1.5 kcal/mol

3 SbF3 + NaF -> NaSb3F10
Formation energies (kcal/mol): SbF3 −223; NaF −138; NaSb3F10 −817.
ΔE = 1×(−817) − 3×(−223) − 1×(−138) = −10 ± 2 kcal/mol

2 LiBr + CsBr -> CsLi2Br3
Formation energies (kcal/mol): LiBr −82; CsBr −96; CsLi2Br3 −260.
ΔE = 1×(−260) − 2×(−82) − 1×(−96) = 0 ± 1 kcal/mol

2 P2O5 + Ho2O3 -> Ho2P4O13
Formation energies (kcal/mol): P2O5 −363.7; Ho2O3 −451.2; Ho2P4O13 −1324.5.
ΔE = 1×(−1324.5) − 2×(−363.7) − 1×(−451.2) ≈ −146 ± 7 kcal/mol

---

SrSe + Pr2Se3 -> SrPr2Se4   −0.07 ± 0.2 eV
3 Cs2O + Sc2O3 -> 2 Cs3ScO3   −1.35 ± 0.2 eV
BaCl2 + YCl3 -> BaYCl5   −0.19 ± 0.05 eV
ZnS + 2 SrS -> Sr2ZnS3   0.22 ± 0.14 eV
4 Bi2Se3 + K2Se -> K2Bi8Se13   −1.12 ± 0.7 eV
2 V2O5 + 3 BaO -> Ba3V4O13   −7.48 ± 0.3 eV

---

P2O5 + 4 MnO → Mn4P2O9   −4.46 ± 0.2 eV
Hf3N4 + Ca3N2 → 3 CaHfN2   −4.09 ± 0.4 eV

---

Tl2O + 3 TeO2 → Tl2Te3O7   -20 ± 8 kcal/mol
5 In2S3 + K2S → 2 KIn5S8   -44 ± 15 kcal/mol
3 CaO + In2O3 → Ca3In2O6   4 ± 4 kcal/mol

---

3 In2S3 + Rb2S -> 2 RbIn3S5   -50 ± 9 kcal/mol
In2S3 + NiS -> NiIn2S4   -1 ± 4 kcal/mol